# Relaxed crystal structure (calculated, machine-learned potential, ±0.03 eV per atom)

### MgMo2WSe4S2
Space group P-6m2 (No. 187), 10 atoms in the conventional cell
Cell: a = 3.230 Å, c = 21.665 Å
Mg ×1 at 0.6667 0.3333 0.5000
Mo ×2 at 0.3333 0.6667 0.7088
W ×1 at 0.6667 0.3333 0.0000
Se ×2 at 0.6667 0.3333 0.6309
Se ×2 at 0.6667 0.3333 0.2135
S ×2 at 0.3333 0.6667 0.0712
Volume 195.8 Å³ per formula unit, formation energy -7.03 eV per formula unit

# Relaxed crystal structures (±3 kJ/mol per atom)

Mg2Sm3MoS8
Space group R-3m (No. 166), 42 atoms in the conventional cell
Cell: a = 7.865 Å, c = 18.689 Å
Sm ×9 at 0.1667 0.8333 0.3333
Mg ×6 at 0.3333 0.6667 0.5417
Mo ×3 at 0.0000 0.0000 0.5000
S ×18 at 0.1561 0.8439 0.5770
S ×6 at 0.0000 0.0000 0.2532
Volume 333.7 Å³ per formula unit, formation energy -2368 kJ/mol

MgMo4Te4S4
Space group P1 (No. 1), 13 atoms in the conventional cell
Cell: a = 3.326 Å, b = 3.326 Å, c = 37.520 Å, α = 88.83 °, β = 88.22 °, γ = 60.00 °
Mg ×1 at 0.0192 0.5298 0.5493
Te ×1 at 0.9620 0.5164 0.7324
Te ×1 at 0.1783 0.5689 0.0539
Te ×1 at 0.1471 0.5617 0.1538
Te ×1 at 0.9933 0.5237 0.6324
Mo ×1 at 0.4961 0.8986 0.1038
Mo ×1 at 0.3888 0.8713 0.4386
Mo ×1 at 0.1107 0.5537 0.2790
Mo ×1 at 0.6444 0.1867 0.6824
S ×1 at 0.4314 0.8841 0.3192
S ×1 at 0.0681 0.5409 0.3986
S ×1 at 0.0429 0.5351 0.4786
S ×1 at 0.4566 0.8900 0.2387
Volume 359.3 Å³ per formula unit, formation energy -622 kJ/mol